Relaxed crystal structure (calculated, from a machine-learned potential, ±0.03 eV per atom)

### CrP5O15
Space group Pc (No. 7), 42 atoms in the conventional cell
Cell: a = 5.002 Å, b = 10.532 Å, c = 12.619 Å, β = 109.89 °
Cr ×2 at 0.9648 0.9917 0.9984
P ×2 at 0.9707 0.9742 0.7483
P ×2 at 0.4363 0.5666 0.8457
P ×2 at 0.5242 0.1591 0.0725
P ×2 at 0.6433 0.4193 0.1594
P ×2 at 0.4036 0.1711 0.4190
O ×2 at 0.9799 0.6068 0.6942
O ×2 at 0.2793 0.8785 0.0020
O ×2 at 0.6426 0.1031 0.9900
O ×2 at 0.2217 0.1343 0.0573
O ×2 at 0.5378 0.5454 0.1270
O ×2 at 0.5545 0.3089 0.0721
O ×2 at 0.0054 0.9488 0.1555
O ×2 at 0.7165 0.1241 0.1975
O ×2 at 0.5585 0.3620 0.2611
O ×2 at 0.2360 0.1184 0.2961
O ×2 at 0.9239 0.9582 0.3435
O ×2 at 0.1369 0.4940 0.2699
O ×2 at 0.3398 0.3186 0.4034
O ×2 at 0.7124 0.1533 0.4417
O ×2 at 0.6174 0.5294 0.4149
Volume 312.6 Å³ per formula unit, formation energy -45.84 eV per formula unit

---

Relaxed crystal structures (±0.7 kcal/mol per atom)

CrP3O9
Space group P2_1/c (No. 14), 52 atoms in the conventional cell
Cell: a = 6.219 Å, b = 15.198 Å, c = 8.299 Å, β = 105.99 °
Cr ×4; neighbours 6 O at 1.95–1.97 Å
P ×4; neighbours 4 O at 1.48–1.59 Å
P ×4; neighbours 4 O at 1.48–1.59 Å
P ×4; neighbours 4 O at 1.47–1.59 Å
O ×4; neighbours 1 P at 1.48 Å, 1 Cr at 1.95 Å
O ×4; neighbours 2 P at 1.58 Å
O ×4; neighbours 1 P at 1.48 Å, 1 Cr at 1.97 Å
O ×4; neighbours 2 P at 1.59 Å
O ×4; neighbours 1 P at 1.48 Å, 1 Cr at 1.95 Å
O ×4; neighbours 1 P at 1.48 Å, 1 Cr at 1.96 Å
O ×4; neighbours 1 P at 1.49 Å, 1 Cr at 1.96 Å
O ×4; neighbours 1 P at 1.47 Å, 1 Cr at 1.95 Å
O ×4; neighbours 2 P at 1.59 Å
Volume 188.5 Å³ per formula unit, formation energy -733 kcal/mol

CrP4O11
Space group P-1 (No. 2), 64 atoms in the conventional cell
Cell: a = 9.308 Å, b = 9.369 Å, c = 10.628 Å, α = 70.00 °, β = 70.50 °, γ = 89.18 °
Cr ×2; neighbours 6 O at 2.03–2.50 Å
Cr ×2; neighbours 6 O at 2.04–2.41 Å
P ×2; neighbours 4 O at 1.47–1.61 Å
P ×2; neighbours 4 O at 1.45–1.58 Å
P ×2; neighbours 4 O at 1.45–1.58 Å
P ×2; neighbours 4 O at 1.44–1.58 Å
P ×2; neighbours 4 O at 1.45–1.58 Å
P ×2; neighbours 4 O at 1.47–1.61 Å
P ×2; neighbours 4 O at 1.47–1.61 Å
P ×2; neighbours 4 O at 1.47–1.62 Å
O ×2; neighbours 1 P at 1.45 Å, 1 Cr at 2.50 Å
O ×2; neighbours 1 P at 1.47 Å, 1 Cr at 2.04 Å
O ×2; neighbours 2 P at 1.55–1.60 Å
O ×2; neighbours 1 P at 1.47 Å, 1 Cr at 2.05 Å
O ×2; neighbours 2 P at 1.56–1.60 Å
O ×2; neighbours 1 P at 1.44 Å, 1 Cr at 2.27 Å
O ×2; neighbours 2 P at 1.58 Å
O ×2; neighbours 2 P at 1.56–1.61 Å
O ×2; neighbours 2 P at 1.55–1.61 Å
O ×2; neighbours 2 P at 1.55–1.61 Å
O ×2; neighbours 2 P at 1.55–1.61 Å
O ×2; neighbours 2 P at 1.58 Å
O ×2; neighbours 1 P at 1.47 Å, 1 Cr at 2.03 Å
O ×2; neighbours 2 P at 1.57–1.62 Å
O ×2; neighbours 2 P at 1.55–1.61 Å
O ×2; neighbours 1 P at 1.45 Å, 1 Cr at 2.38 Å
O ×2; neighbours 1 P at 1.45 Å, 1 Cr at 2.41 Å
O ×2; neighbours 1 P at 1.48 Å, 1 Cr at 2.06 Å
O ×2; neighbours 1 P at 1.47 Å, 1 Cr at 2.06 Å
O ×2; neighbours 1 P at 1.47 Å, 1 Cr at 2.05 Å
O ×2; neighbours 1 P at 1.47 Å, 1 Cr at 2.04 Å
O ×2; neighbours 1 P at 1.47 Å, 1 Cr at 2.05 Å
Volume 203.9 Å³ per formula unit, formation energy -860 kcal/mol